Relaxed crystal structures (computed, ±0.07 eV/atom)

### Co5CrO12
Space group Cm (No. 8), 36 atoms in the conventional cell
Cell: a = 4.847 Å, b = 8.399 Å, c = 8.796 Å, β = 100.44 °
Cr ×2 at 0.9879 0.0000 0.9644; neighbours 6 O at 1.75–2.02 Å
Co ×4 at 0.5009 0.3330 0.5006; neighbours 6 O at 1.86 Å
Co ×4 at 0.0029 0.3334 0.0100; neighbours 6 O at 1.85–1.91 Å
Co ×2 at 0.0008 0.5000 0.5006; neighbours 6 O at 1.86 Å
O ×4 at 0.2961 0.3322 0.8910; neighbours 1 Cr at 1.75 Å, 2 Co at 1.91 Å
O ×4 at 0.6982 0.3379 0.1105; neighbours 2 Co at 1.85 Å, 1 Cr at 2.02 Å
O ×4 at 0.3700 0.1665 0.6095; neighbours 3 Co at 1.87 Å
O ×4 at 0.6322 0.1662 0.3932; neighbours 3 Co at 1.86 Å
O ×2 at 0.6323 0.5000 0.3936; neighbours 3 Co at 1.86 Å
O ×2 at 0.2991 0.0000 0.8910; neighbours 1 Cr at 1.75 Å, 2 Co at 1.91 Å
O ×2 at 0.7115 0.0000 0.1106; neighbours 2 Co at 1.85 Å, 1 Cr at 2.02 Å
O ×2 at 0.3703 0.5000 0.6101; neighbours 3 Co at 1.87 Å
Volume 176.1 Å³ per formula unit, formation energy -1.048 eV/atom

---

### SbN2Cl3F2
Space group P-1 (No. 2), 64 atoms in the conventional cell
Cell: a = 6.433 Å, b = 16.409 Å, c = 16.430 Å, α = 60.56 °, β = 79.55 °, γ = 86.12 °
Sb ×2 at 0.0786 0.4484 0.6088; neighbours 3 F at 1.87–2.09 Å, 3 Cl at 2.27 Å
Sb ×2 at 0.1444 0.5546 0.8877; neighbours 3 F at 1.87–2.09 Å, 3 Cl at 2.27–2.29 Å
Sb ×2 at 0.0810 0.0526 0.0575; neighbours 3 F at 1.87–2.09 Å, 3 Cl at 2.27 Å
Sb ×2 at 0.1137 0.9418 0.4413; neighbours 3 F at 1.87–2.09 Å, 3 Cl at 2.27 Å
N ×2 at 0.5215 0.2882 0.9445; neighbours 1 N at 1.10 Å
N ×2 at 0.4908 0.7009 0.5836; neighbours 1 N at 1.10 Å
N ×2 at 0.4291 0.7127 0.5207; neighbours 1 N at 1.10 Å
N ×2 at 0.4284 0.2872 0.0080; neighbours 1 N at 1.10 Å
N ×2 at 0.5853 0.7937 0.7100; neighbours 1 N at 1.10 Å
N ×2 at 0.5855 0.2002 0.7124; neighbours 1 N at 1.10 Å
N ×2 at 0.4487 0.2394 0.7240; neighbours 1 N at 1.10 Å
N ×2 at 0.4529 0.8077 0.7536; neighbours 1 N at 1.10 Å
Cl ×2 at 0.8984 0.5631 0.6304; neighbours 1 Sb at 2.29 Å
Cl ×2 at 0.0246 0.4372 0.8699; neighbours 1 Sb at 2.29 Å
Cl ×2 at 0.9153 0.3262 0.7455; neighbours 1 Sb at 2.27 Å
Cl ×2 at 0.0345 0.6759 0.7587; neighbours 1 Sb at 2.27 Å
Cl ×2 at 0.3903 0.4740 0.6403; neighbours 1 Sb at 2.27 Å
Cl ×2 at 0.4935 0.5381 0.8419; neighbours 1 Sb at 2.28 Å
Cl ×2 at 0.8878 0.9377 0.1922; neighbours 1 Sb at 2.28 Å
Cl ×2 at 0.0029 0.0611 0.3098; neighbours 1 Sb at 2.28 Å
Cl ×2 at 0.5396 0.0473 0.6259; neighbours 1 Sb at 2.28 Å
Cl ×2 at 0.6128 0.9712 0.8838; neighbours 1 Sb at 2.28 Å
Cl ×2 at 0.9262 0.1756 0.0699; neighbours 1 Sb at 2.27 Å
Cl ×2 at 0.9632 0.8225 0.4374; neighbours 1 Sb at 2.27 Å
F ×2 at 0.8514 0.5454 0.9718; neighbours 2 Sb at 2.08 Å
F ×2 at 0.8454 0.4513 0.5342; neighbours 2 Sb at 2.09 Å
F ×2 at 0.2032 0.3693 0.5633; neighbours 1 Sb at 1.87 Å
F ×2 at 0.2088 0.6340 0.9315; neighbours 1 Sb at 1.87 Å
F ×2 at 0.8383 0.9582 0.5200; neighbours 2 Sb at 2.08 Å
F ×2 at 0.8506 0.0486 0.9847; neighbours 2 Sb at 2.08 Å
F ×2 at 0.2195 0.1309 0.9344; neighbours 1 Sb at 1.87 Å
F ×2 at 0.1760 0.8612 0.5621; neighbours 1 Sb at 1.87 Å
Volume 185.6 Å³ per formula unit, formation energy -1.087 eV/atom

---

### ThAu3
Space group Fm-3m (No. 225), 16 atoms in the conventional cell
Cell: a = 6.939 Å
Th ×4 at 0.0000 0.0000 0.5000; neighbours 14 Au at 3.00–3.47 Å, 12 Th at 4.91 Å
Au ×8 at 0.2500 0.2500 0.7500; neighbours 4 Au at 3.00 Å, 4 Th at 3.00 Å
Au ×4 at 0.5000 0.0000 0.5000; neighbours 8 Au at 3.00 Å, 6 Th at 3.47 Å
Volume 83.5 Å³ per formula unit, formation energy -0.548 eV/atom
Same arrangement of atoms: PaAu3

---

### SrAcCd2
Space group Fm-3m (No. 225), 16 atoms in the conventional cell
Cell: a = 8.035 Å
Sr ×4 at 0.0000 0.0000 0.5000; neighbours 8 Cd at 3.48 Å, 6 Ac at 4.02 Å
Ac ×4 at 0.5000 0.0000 0.5000; neighbours 8 Cd at 3.48 Å, 6 Sr at 4.02 Å
Cd ×8 at 0.2500 0.2500 0.2500; neighbours 4 Ac at 3.48 Å, 4 Sr at 3.48 Å
Volume 129.7 Å³ per formula unit, formation energy -0.307 eV/atom
Same arrangement of atoms: SmErZn2, MgEuCd2, LiPmTl2, CeTmIn2

---

### BaZn3H14P4O18
Space group C2/c (No. 15), 160 atoms in the conventional cell
Cell: a = 22.097 Å, b = 5.225 Å, c = 15.077 Å, β = 105.24 °
Ba ×4 at 0.5000 0.0095 0.7500; neighbours 12 O at 2.83–3.06 Å
Zn ×4 at 0.5000 0.0000 0.5000; neighbours 6 O at 2.02–2.23 Å
Zn ×8 at 0.1911 0.9136 0.5414; neighbours 4 O at 1.94 Å
P ×8 at 0.0696 0.0013 0.6054; neighbours 1 H at 1.39 Å, 3 O at 1.52–1.54 Å
P ×8 at 0.2434 0.0633 0.3720; neighbours 1 H at 1.40 Å, 3 O at 1.52 Å
H ×8 at 0.1146 0.0124 0.6893; neighbours 1 P at 1.39 Å
H ×8 at 0.2213 0.0189 0.2777; neighbours 1 P at 1.40 Å
H ×8 at 0.3966 0.1961 0.5158; neighbours 1 O at 1.00 Å
H ×8 at 0.1078 0.0263 0.8443; neighbours 1 O at 0.97 Å
H ×8 at 0.0460 0.0440 0.8721; neighbours 1 O at 0.97 Å
H ×8 at 0.1683 0.5106 0.8074; neighbours 1 O at 0.97 Å
H ×8 at 0.1432 0.5243 0.7021; neighbours 1 O at 0.97 Å
O ×8 at 0.4156 0.0446 0.5540; neighbours 1 H at 1.00 Å, 1 Zn at 2.23 Å, 1 Ba at 3.06 Å
O ×8 at 0.0256 0.2272 0.6000; neighbours 1 P at 1.52 Å, 1 Zn at 2.04 Å, 1 Ba at 2.88 Å
O ×8 at 0.0360 0.7472 0.6032; neighbours 1 P at 1.52 Å, 1 Zn at 2.02 Å, 1 Ba at 2.83 Å
O ×8 at 0.0627 0.0095 0.8200; neighbours 2 H at 0.97 Å, 2 Ba at 3.01 Å
O ×8 at 0.1306 0.4905 0.7577; neighbours 2 H at 0.97 Å, 1 Ba at 2.86 Å
O ×8 at 0.1054 0.0230 0.5309; neighbours 1 P at 1.54 Å, 1 Zn at 1.94 Å
O ×8 at 0.1944 0.9444 0.4143; neighbours 1 P at 1.53 Å, 1 Zn at 1.94 Å
O ×8 at 0.2514 0.1475 0.6175; neighbours 1 P at 1.52 Å, 1 Zn at 1.94 Å
O ×8 at 0.1934 0.5728 0.5953; neighbours 1 P at 1.53 Å, 1 Zn at 1.95 Å
Volume 419.8 Å³ per formula unit, formation energy -1.566 eV/atom

---

### In2FeS4
Space group Fd-3m (No. 227), 56 atoms in the conventional cell, origin choice 2
Cell: a = 10.589 Å
In ×16 at 0.0000 0.7500 0.7500; neighbours 6 S at 2.60 Å
Fe ×8 at 0.8750 0.8750 0.3750; neighbours 4 S at 2.38 Å
S ×32 at 0.2451 0.7451 0.7451; neighbours 1 Fe at 2.38 Å, 3 In at 2.60 Å
Volume 148.4 Å³ per formula unit, formation energy -0.669 eV/atom
Same arrangement of atoms: CaY2O4, Sc2MnS4, HgAl2Se4, MgBi2O4

---

### Zr5NiSb9
Space group P4/n (No. 85), 30 atoms in the conventional cell, origin choice 2
Cell: a = 8.791 Å, c = 8.703 Å
Zr ×2 at 0.2500 0.2500 0.2537; neighbours 9 Sb at 3.00–3.07 Å, 4 Zr at 3.93 Å
Zr ×8 at 0.0465 0.8527 0.2655; neighbours 8 Sb at 2.91–3.15 Å, 1 Ni at 3.06 Å, 4 Zr at 3.90–4.01 Å
Ni ×2 at 0.2500 0.7500 0.0000; neighbours 4 Sb at 2.52 Å, 4 Zr at 3.06 Å
Sb ×8 at 0.5241 0.8358 0.9998; neighbours 1 Ni at 2.52 Å, 4 Zr at 2.91–3.15 Å, 3 Sb at 2.92–3.00 Å
Sb ×2 at 0.7500 0.7500 0.3932; neighbours 5 Zr at 2.97–3.07 Å
Sb ×8 at 0.9490 0.1518 0.3833; neighbours 5 Zr at 2.95–3.06 Å
Volume 336.3 Å³ per formula unit, formation energy -0.704 eV/atom

---

### CdMoPO6
Space group P2_1/c (No. 14), 36 atoms in the conventional cell
Cell: a = 4.902 Å, b = 8.537 Å, c = 11.367 Å, β = 109.24 °
Cd ×4 at 0.3286 0.3416 0.4152; neighbours 6 O at 2.17–2.41 Å
Mo ×4 at 0.0156 0.4242 0.1007; neighbours 6 O at 1.69–2.13 Å, 1 Mo at 2.59 Å
P ×4 at 0.3096 0.0658 0.2096; neighbours 4 O at 1.52–1.55 Å
O ×4 at 0.8456 0.8747 0.5380; neighbours 2 Mo at 1.94–1.96 Å, 1 Cd at 2.17 Å
O ×4 at 0.4126 0.5314 0.1852; neighbours 1 P at 1.52 Å, 1 Mo at 2.08 Å
O ×4 at 0.9482 0.0249 0.7721; neighbours 1 P at 1.55 Å, 1 Mo at 2.13 Å, 1 Cd at 2.33 Å
O ×4 at 0.3319 0.4821 0.5835; neighbours 1 P at 1.53 Å, 2 Cd at 2.24 Å
O ×4 at 0.7244 0.1952 0.5537; neighbours 1 Mo at 1.69 Å, 1 Cd at 2.41 Å
O ×4 at 0.7426 0.7432 0.2842; neighbours 1 P at 1.54 Å, 1 Mo at 2.12 Å, 1 Cd at 2.33 Å
Volume 112.3 Å³ per formula unit, formation energy -2.164 eV/atom